## Mixtures of solids and their lowest-energy products at 0 K (computed)

2 As2O3 + 3 CeO2 → As + 3 CeAsO4   −80 ± 40 kJ/mol
2 TlI + Eu → 2 Tl + EuI2   −311 ± 10 kJ/mol
NaI + Eu: no products of lower energy found
3 OsS2 + 4 Pu → 3 Os + 2 Pu2S3   −1680 ± 110 kJ/mol
9 ReO2 + 6 Pr2O3 → Re + 4 Pr3Re2O9   −506 ± 80 kJ/mol
XeF6 + RbF: no products of lower energy found